## Relaxed crystal structure (calculated, from a machine-learned potential, ±3 kJ/mol per atom)

### Ba2GeO4
Space group P2_1/c (No. 14), 28 atoms in the conventional cell
Cell: a = 5.968 Å, b = 7.560 Å, c = 11.743 Å, β = 118.10 °
Ba ×4 at 0.4646 0.9984 0.6970
Ba ×4 at 0.1809 0.8435 0.9204
Ge ×4 at 0.8360 0.7792 0.5806
O ×4 at 0.2012 0.9919 0.4268
O ×4 at 0.6462 0.8198 0.1408
O ×4 at 0.7290 0.8181 0.9264
O ×4 at 0.1552 0.7784 0.1749
Volume 116.8 Å³ per formula unit, formation energy -1929 kJ/mol